Crystal structures (calculated, from a machine-learned potential, ±0.05 eV/atom)

### Y4Fe4Co12B3C
Space group P-6m2 (No. 187), 24 atoms in the conventional cell
Cell: a = 5.070 Å, c = 13.446 Å
Y ×2 at 0.6667 0.3333 0.2487; neighbours 6 Fe at 2.93 Å, 12 Co at 3.20–3.22 Å, 2 Y at 3.34–3.38 Å
Y ×1 at 0.6667 0.3333 0.0000; neighbours 12 Co at 2.88 Å, 3 B at 2.93 Å, 3 C at 2.93 Å, 2 Y at 3.34 Å
Y ×1 at 0.6667 0.3333 0.5000; neighbours 12 Co at 2.91 Å, 6 B at 2.93 Å, 2 Y at 3.38 Å
Fe ×2 at 0.0000 0.0000 0.2492; neighbours 6 Co at 2.43–2.46 Å, 3 Y at 2.93 Å, 3 Fe at 2.93 Å
Fe ×2 at 0.3333 0.6667 0.7526; neighbours 6 Co at 2.45 Å, 3 Y at 2.93 Å, 3 Fe at 2.93 Å
Co ×6 at 0.1645 0.3290 0.1013; neighbours 1 C at 1.99 Å, 1 B at 2.01 Å, 2 Fe at 2.46 Å, 5 Co at 2.50–2.72 Å, 4 Y at 2.88–3.22 Å
Co ×6 at 0.1668 0.3336 0.6067; neighbours 2 B at 2.05 Å, 2 Fe at 2.43–2.45 Å, 5 Co at 2.53–2.87 Å, 4 Y at 2.91–3.20 Å
B ×1 at 0.0000 0.0000 0.5000; neighbours 6 Co at 2.05 Å, 3 Y at 2.93 Å
B ×1 at 0.3333 0.6667 0.0000; neighbours 6 Co at 2.01 Å, 3 Y at 2.93 Å
B ×1 at 0.3333 0.6667 0.5000; neighbours 6 Co at 2.05 Å, 3 Y at 2.93 Å
C ×1 at 0.0000 0.0000 0.0000; neighbours 6 Co at 1.99 Å, 3 Y at 2.93 Å
Volume 299.3 Å³ per formula unit, formation energy -0.266 eV/atom

### Zr4CuSb7
Space group P4bm (No. 100), 48 atoms in the conventional cell
Cell: a = 11.110 Å, c = 8.682 Å
Zr ×2 at 0.0000 0.0000 0.3011; neighbours 9 Sb at 2.98–3.08 Å, 4 Zr at 3.93 Å
Zr ×4 at 0.2465 0.7465 0.2931; neighbours 8 Sb at 2.94–3.16 Å, 1 Cu at 3.05 Å, 4 Zr at 3.87–3.98 Å
Zr ×2 at 0.5000 0.0000 0.2843; neighbours 7 Sb at 2.93–3.03 Å, 2 Cu at 3.08 Å, 4 Zr at 3.87–3.98 Å
Zr ×8 at 0.5039 0.7493 0.8197; neighbours 8 Sb at 2.94–3.08 Å, 1 Cu at 3.04 Å, 4 Zr at 3.88–4.00 Å
Cu ×4 at 0.3746 0.8746 0.5568; neighbours 4 Sb at 2.58–2.61 Å, 4 Zr at 3.04–3.08 Å
Sb ×2 at 0.5000 0.0000 0.9355; neighbours 5 Zr at 2.96–3.03 Å
Sb ×2 at 0.0000 0.0000 0.9466; neighbours 5 Zr at 2.98–3.08 Å
Sb ×4 at 0.7525 0.7475 0.9411; neighbours 5 Zr at 2.96–3.06 Å
Sb ×4 at 0.6085 0.8915 0.5581; neighbours 2 Cu at 2.61 Å, 4 Zr at 2.93–3.16 Å, 2 Sb at 2.99 Å
Sb ×8 at 0.9977 0.7510 0.1728; neighbours 5 Zr at 2.95–3.07 Å
Sb ×8 at 0.1423 0.8752 0.5574; neighbours 1 Cu at 2.58 Å, 4 Zr at 2.94–3.08 Å, 3 Sb at 2.97 Å
Volume 267.9 Å³ per formula unit, formation energy -0.679 eV/atom

### SmCo2In
Space group Pmma (No. 51), 8 atoms in the conventional cell
Cell: a = 5.040 Å, b = 4.052 Å, c = 7.140 Å
Sm ×2 at 0.7500 0.0000 0.7089; neighbours 7 Co at 2.70–3.16 Å, 6 In at 3.26–3.30 Å, 6 Sm at 3.90–4.86 Å
In ×2 at 0.7500 0.5000 0.3448; neighbours 4 Co at 2.74–2.77 Å, 6 Sm at 3.26–3.30 Å, 2 In at 3.36 Å
Co ×2 at 0.0000 0.5000 0.0000; neighbours 6 Co at 2.47–2.52 Å, 2 In at 2.77 Å, 4 Sm at 3.16 Å
Co ×2 at 0.7500 0.0000 0.0873; neighbours 6 Co at 2.47–2.81 Å, 3 Sm at 2.70–2.91 Å, 2 In at 2.74 Å
Volume 72.9 Å³ per formula unit, formation energy -0.305 eV/atom

### TcBr3
Space group P6_3/mcm (No. 193), 8 atoms in the conventional cell
Cell: a = 6.415 Å, c = 5.952 Å
Tc ×2 at 0.0000 0.0000 0.0000; neighbours 6 Br at 2.52 Å
Br ×6 at 0.3169 0.3169 0.2500; neighbours 2 Tc at 2.52 Å
Volume 106.1 Å³ per formula unit, formation energy -0.427 eV/atom

### Li3CoMnO5
Space group P1 (No. 1), 20 atoms in the conventional cell
Cell: a = 4.867 Å, b = 4.967 Å, c = 7.450 Å, α = 102.48 °, β = 109.04 °, γ = 99.56 °
Li ×1 at 0.8068 0.5100 0.1076; neighbours 6 O at 1.98–2.16 Å
Li ×1 at 0.0167 0.5001 0.5034; neighbours 6 O at 2.02–2.20 Å
Li ×1 at 0.3977 0.5103 0.3150; neighbours 6 O at 1.99–2.18 Å
Li ×1 at 0.5783 0.4835 0.6855; neighbours 6 O at 1.98–2.18 Å
Li ×1 at 0.1979 0.4952 0.8913; neighbours 6 O at 1.95–2.11 Å
Li ×1 at 0.2041 0.9984 0.4095; neighbours 6 O at 1.96–2.10 Å
Mn ×1 at 0.0006 0.0009 0.9999; neighbours 6 O at 1.88–1.92 Å
Mn ×1 at 0.6043 0.0021 0.2086; neighbours 6 O at 1.83–1.97 Å
Co ×1 at 0.3985 0.9989 0.7965; neighbours 6 O at 1.88–1.98 Å
Co ×1 at 0.7989 0.9987 0.5973; neighbours 6 O at 1.91–1.93 Å
O ×1 at 0.7914 0.2173 0.8423; neighbours 2 Co at 1.92 Å, 1 Mn at 1.92 Å, 3 Li at 2.09–2.16 Å
O ×1 at 0.9783 0.2286 0.2298; neighbours 2 Mn at 1.88–1.91 Å, 4 Li at 1.98–2.12 Å
O ×1 at 0.3879 0.2219 0.0463; neighbours 2 Mn at 1.90–1.97 Å, 1 Co at 1.97 Å, 3 Li at 2.10–2.18 Å
O ×1 at 0.6162 0.2291 0.4420; neighbours 1 Mn at 1.83 Å, 1 Co at 1.92 Å, 4 Li at 2.03–2.09 Å
O ×1 at 0.1935 0.2248 0.6572; neighbours 2 Co at 1.88–1.91 Å, 4 Li at 1.95–2.08 Å
O ×1 at 0.7801 0.7726 0.3483; neighbours 1 Mn at 1.84 Å, 1 Co at 1.91 Å, 4 Li at 1.99–2.20 Å
O ×1 at 0.0076 0.7823 0.7558; neighbours 2 Co at 1.92 Å, 1 Mn at 1.92 Å, 3 Li at 2.09–2.18 Å
O ×1 at 0.4179 0.7707 0.5660; neighbours 2 Co at 1.88–1.92 Å, 4 Li at 1.97–2.02 Å
O ×1 at 0.6162 0.7790 0.9593; neighbours 2 Mn at 1.90–1.97 Å, 1 Co at 1.98 Å, 3 Li at 2.06–2.17 Å
O ×1 at 0.2070 0.7755 0.1384; neighbours 2 Mn at 1.88–1.91 Å, 4 Li at 2.04–2.16 Å
Volume 80.3 Å³ per formula unit, formation energy -2.005 eV/atom

### Ba2GeO4
Space group Pna2_1 (No. 33), 84 atoms in the conventional cell
Cell: a = 22.650 Å, b = 10.361 Å, c = 5.980 Å
Ba ×4 at 0.0001 0.3024 0.7812; neighbours 8 O at 2.64–2.86 Å
Ba ×4 at 0.0523 0.0793 0.2791; neighbours 10 O at 2.54–3.55 Å
Ba ×4 at 0.1131 0.5830 0.7595; neighbours 10 O at 2.55–3.39 Å
Ba ×4 at 0.1671 0.8036 0.2514; neighbours 9 O at 2.64–3.49 Å
Ba ×4 at 0.1665 0.1982 0.7422; neighbours 9 O at 2.66–3.54 Å
Ba ×4 at 0.2189 0.4191 0.2433; neighbours 10 O at 2.54–3.49 Å
Ge ×4 at 0.0734 0.4184 0.2533; neighbours 4 O at 1.74–1.77 Å
Ge ×4 at 0.0936 0.9183 0.7728; neighbours 4 O at 1.74–1.77 Å
Ge ×4 at 0.2405 0.0834 0.2516; neighbours 4 O at 1.74–1.77 Å
O ×4 at 0.0021 0.5663 0.7014; neighbours 1 Ge at 1.74 Å, 3 Ba at 2.55–2.86 Å
O ×4 at 0.0588 0.0708 0.7951; neighbours 1 Ge at 1.77 Å, 5 Ba at 2.74–3.09 Å
O ×4 at 0.0665 0.8227 0.9921; neighbours 1 Ge at 1.75 Å, 5 Ba at 2.64–3.18 Å
O ×4 at 0.0701 0.8527 0.5179; neighbours 1 Ge at 1.75 Å, 5 Ba at 2.67–3.29 Å
O ×4 at 0.0889 0.3159 0.4774; neighbours 1 Ge at 1.75 Å, 5 Ba at 2.66–3.43 Å
O ×4 at 0.1070 0.3591 0.0076; neighbours 1 Ge at 1.76 Å, 5 Ba at 2.67–3.55 Å
O ×4 at 0.1081 0.5688 0.3032; neighbours 1 Ge at 1.77 Å, 5 Ba at 2.74–3.26 Å
O ×4 at 0.1644 0.0700 0.2910; neighbours 1 Ge at 1.74 Å, 4 Ba at 2.54–3.54 Å
O ×4 at 0.1700 0.9304 0.7924; neighbours 1 Ge at 1.74 Å, 4 Ba at 2.54–3.49 Å
O ×4 at 0.2250 0.4328 0.7016; neighbours 1 Ge at 1.77 Å, 5 Ba at 2.75–3.25 Å
O ×4 at 0.2278 0.6404 0.0018; neighbours 1 Ge at 1.76 Å, 5 Ba at 2.64–3.49 Å
O ×4 at 0.2417 0.6880 0.5323; neighbours 1 Ge at 1.75 Å, 5 Ba at 2.67–3.39 Å
Volume 117.0 Å³ per formula unit, formation energy -2.856 eV/atom

* * *

Crystal structure (±0.03 eV per atom)

MgV4O8
Space group Cm (No. 8), 26 atoms in the conventional cell
Cell: a = 12.057 Å, b = 3.914 Å, c = 6.439 Å, β = 105.99 °
Mg ×2 at 0.8299 0.0000 0.9805; neighbours 5 O at 1.94–2.13 Å
V ×2 at 0.7065 0.0000 0.3008; neighbours 6 O at 1.84–2.20 Å
V ×2 at 0.7768 0.5000 0.6693; neighbours 6 O at 1.87–2.05 Å
V ×2 at 0.5921 0.0000 0.7109; neighbours 6 O at 1.74–2.17 Å
V ×2 at 0.9069 0.5000 0.3094; neighbours 6 O at 1.70–2.09 Å
O ×2 at 0.6573 0.0000 0.0038; neighbours 2 V at 1.83 Å, 1 Mg at 2.13 Å
O ×2 at 0.8553 0.5000 0.9936; neighbours 2 V at 1.96–2.04 Å, 2 Mg at 1.98 Å
O ×2 at 0.7555 0.0000 0.6564; neighbours 4 V at 1.97–2.20 Å, 1 Mg at 2.03 Å
O ×2 at 0.7417 0.5000 0.3528; neighbours 4 V at 1.96–2.09 Å
O ×2 at 0.5531 0.0000 0.3607; neighbours 3 V at 1.70–2.17 Å
O ×2 at 0.9418 0.5000 0.6413; neighbours 3 V at 1.74–2.06 Å
O ×2 at 0.8740 0.0000 0.2942; neighbours 1 Mg at 1.94 Å, 3 V at 1.99–2.03 Å
O ×2 at 0.6258 0.5000 0.6952; neighbours 3 V at 1.87–2.01 Å
Volume 146.1 Å³ per formula unit, formation energy -32.72 eV per formula unit